## Relaxed crystal structures (computed, ±5 kJ/mol per atom)

### La6Co13Tl
Space group I4/mcm (No. 140), 80 atoms in the conventional cell
Cell: a = 8.037 Å, c = 23.464 Å
La ×8 at 0.0000 0.0000 0.1015
La ×16 at 0.1628 0.6628 0.3191
Tl ×4 at 0.5000 0.5000 0.2500
Co ×4 at 0.0000 0.5000 0.5000
Co ×16 at 0.7123 0.5645 0.5000
Co ×16 at 0.1771 0.6771 0.4451
Co ×16 at 0.3857 0.8857 0.4125
Volume 378.9 Å³ per formula unit, formation energy −223 kJ/mol
Same arrangement of atoms: La6Fe13Sn, La6Co13Bi, La6Co13Sn, La6Co13In

### CsGeBr3
Space group R3m (No. 160), 15 atoms in the conventional cell
Cell: a = 7.808 Å, c = 9.825 Å
Cs ×3 at 0.3333 0.6667 0.6645
Ge ×3 at 0.3333 0.6667 0.1439
Br ×9 at 0.4928 0.5072 0.0083
Volume 172.9 Å³ per formula unit, formation energy −602 kJ/mol
Same arrangement of atoms: RbIO3